Relaxed crystal structures (calculated, machine-learned potential, ±0.03 eV/atom)

PbFeV5O11
Space group Cmc2_1 (No. 36), 72 atoms in the conventional cell
Cell: a = 5.732 Å, b = 10.132 Å, c = 13.106 Å
V ×4 at 0.0000 0.4962 0.4989; neighbours 6 O at 1.92–2.07 Å, 2 V at 2.84 Å
V ×8 at 0.7605 0.2511 0.4983; neighbours 6 O at 1.89–2.06 Å, 2 V at 2.75–2.84 Å
V ×4 at 0.0000 0.0025 0.8514; neighbours 6 O at 1.92–2.06 Å, 1 Fe at 2.77 Å
V ×4 at 0.0000 0.3320 0.7571; neighbours 5 O at 1.73–2.18 Å
Fe ×4 at 0.5000 0.4935 0.6401; neighbours 6 O at 1.93–2.26 Å, 1 V at 2.77 Å
Pb ×4 at 0.5000 0.1606 0.7240; neighbours 11 O at 2.40–3.07 Å
O ×4 at 0.0000 0.3338 0.5911; neighbours 4 V at 2.02–2.18 Å
O ×4 at 0.5000 0.3184 0.5829; neighbours 1 Fe at 1.93 Å, 2 V at 1.98 Å, 1 Pb at 2.44 Å
O ×8 at 0.2637 0.0895 0.5831; neighbours 1 Fe at 1.95 Å, 2 V at 1.98 Å, 1 Pb at 2.40 Å
O ×4 at 0.5000 0.3317 0.9223; neighbours 3 V at 1.89–1.96 Å
O ×8 at 0.2521 0.0859 0.9237; neighbours 3 V at 1.92 Å, 1 Pb at 3.07 Å
O ×4 at 0.0000 0.3336 0.9116; neighbours 4 V at 2.02–2.07 Å
O ×4 at 0.5000 0.3385 0.2529; neighbours 2 V at 1.73–2.06 Å, 1 Fe at 2.26 Å, 2 Pb at 2.89 Å
O ×8 at 0.2320 0.0700 0.2514; neighbours 2 V at 1.83–2.01 Å, 1 Fe at 2.08 Å, 2 Pb at 2.82–3.06 Å
Volume 190.3 Å³ per formula unit, formation energy -2.284 eV/atom

PrFeO3
Space group Pnma (No. 62), 20 atoms in the conventional cell
Cell: a = 5.587 Å, b = 7.739 Å, c = 5.444 Å
Pr ×4 at 0.9492 0.2500 0.0110; neighbours 10 O at 2.35–3.26 Å
Fe ×4 at 0.5000 0.0000 0.0000; neighbours 6 O at 2.00–2.02 Å
O ×8 at 0.2958 0.9540 0.7036; neighbours 2 Fe at 2.01 Å, 3 Pr at 2.37–2.71 Å
O ×4 at 0.4754 0.7500 0.0869; neighbours 2 Fe at 2.00 Å, 4 Pr at 2.35–3.26 Å
Volume 58.8 Å³ per formula unit, formation energy -2.820 eV/atom

PrFe2O6
Space group Pmn2_1 (No. 31), 18 atoms in the conventional cell
Cell: a = 7.398 Å, b = 5.224 Å, c = 5.229 Å
Pr ×2 at 0.0000 0.2725 0.9946; neighbours 12 O at 2.36–2.98 Å
Fe ×4 at 0.7503 0.7541 0.9970; neighbours 6 O at 1.85–1.90 Å
O ×2 at 0.5000 0.7543 0.9456; neighbours 2 Fe at 1.87 Å, 2 Pr at 2.36–2.87 Å
O ×4 at 0.7774 0.0286 0.7772; neighbours 2 Fe at 1.85–1.86 Å, 2 Pr at 2.37–2.98 Å
O ×4 at 0.2224 0.5260 0.7240; neighbours 2 Fe at 1.87–1.90 Å, 2 Pr at 2.54–2.60 Å
O ×2 at 0.5000 0.2532 0.5533; neighbours 2 Fe at 1.87 Å, 2 Pr at 2.50–2.76 Å
Volume 101.0 Å³ per formula unit, formation energy -1.786 eV/atom

SrPrFeRuO6
Space group Pc (No. 7), 20 atoms in the conventional cell
Cell: a = 5.501 Å, b = 5.546 Å, c = 9.531 Å, β = 125.21 °
Sr ×2 at 0.7554 0.2176 0.2504; neighbours 12 O at 2.46–3.23 Å
Pr ×2 at 0.2410 0.7030 0.2503; neighbours 10 O at 2.37–3.17 Å
Fe ×2 at 0.5000 0.7553 0.0002; neighbours 6 O at 1.99–2.02 Å
Ru ×2 at 0.9996 0.7516 0.4998; neighbours 6 O at 1.98–2.00 Å
O ×2 at 0.6683 0.7592 0.2506; neighbours 1 Ru at 1.99 Å, 1 Fe at 2.00 Å, 2 Pr at 2.37–3.17 Å, 2 Sr at 2.59–3.04 Å
O ×2 at 0.3103 0.2685 0.2493; neighbours 1 Ru at 1.98 Å, 1 Fe at 1.99 Å, 2 Pr at 2.44–3.16 Å, 2 Sr at 2.46–3.07 Å
O ×2 at 0.7520 0.5326 0.5332; neighbours 1 Ru at 1.98 Å, 1 Fe at 2.02 Å, 2 Sr at 2.48–3.22 Å, 2 Pr at 2.61–2.71 Å
O ×2 at 0.2519 0.0452 0.9583; neighbours 1 Fe at 1.99 Å, 1 Ru at 2.00 Å, 1 Pr at 2.40 Å, 2 Sr at 2.70–2.73 Å
O ×2 at 0.8389 0.9571 0.0423; neighbours 1 Ru at 1.99 Å, 1 Fe at 2.01 Å, 1 Pr at 2.40 Å, 2 Sr at 2.70–2.72 Å
O ×2 at 0.1826 0.4704 0.4655; neighbours 1 Ru at 1.98 Å, 1 Fe at 2.01 Å, 2 Sr at 2.48–3.23 Å, 2 Pr at 2.60–2.72 Å
Volume 118.8 Å³ per formula unit, formation energy -2.404 eV/atom